# Relaxed crystal structures (calculated, ±0.04 eV per atom)

### MnThN6O26
Space group P1 (No. 1), 68 atoms in the conventional cell
Cell: a = 8.559 Å, b = 9.254 Å, c = 11.962 Å, α = 87.55 °, β = 87.60 °, γ = 89.45 °
Th: neighbours 10 to 12 O at 2.43–2.92 Å
Mn: neighbours 4 O at 1.58–1.76 Å
N: neighbours 3 O at 1.19–1.32 Å
O: neighbours 0 to 1 N at 1.19–1.32 Å, 0 to 1 Th at 2.43–2.92 Å, 0 to 1 Mn at 1.58–1.76 Å, 0 to 1 O at 1.17–1.19 Å
Volume 472.8 Å³ per formula unit, formation energy -16.78 eV per formula unit

---

### Li3CrO4
Space group Pc (No. 7), 16 atoms in the conventional cell
Cell: a = 5.053 Å, b = 5.669 Å, c = 4.921 Å, β = 110.87 °
Li ×2; neighbours 6 O at 1.96–2.29 Å
Li ×2; neighbours 6 O at 1.93–2.17 Å
Li ×2; neighbours 6 O at 1.95–2.40 Å
Cr ×2; neighbours 6 O at 1.67–2.15 Å
O ×2; neighbours 1 Cr at 1.80 Å, 5 Li at 1.93–2.14 Å
O ×2; neighbours 2 Cr at 1.82–2.15 Å, 4 Li at 1.95–2.40 Å
O ×2; neighbours 2 Cr at 1.94–1.96 Å, 4 Li at 1.99–2.17 Å
O ×2; neighbours 1 Cr at 1.67 Å, 5 Li at 2.05–2.29 Å
Volume 65.9 Å³ per formula unit, formation energy -16.94 eV per formula unit

---

### KNaMg14O15
Space group Pmm2 (No. 25), 31 atoms in the conventional cell
Cell: a = 4.348 Å, b = 8.524 Å, c = 8.618 Å
K ×1; neighbours 6 O at 2.19–2.45 Å
Na ×1; neighbours 5 O at 2.16–2.19 Å
Mg ×1; neighbours 5 O at 1.91–2.19 Å
Mg ×1; neighbours 6 O at 1.92–2.17 Å
Mg ×2; neighbours 6 O at 2.12–2.23 Å
Mg ×2; neighbours 6 O at 2.07–2.20 Å
Mg ×1; neighbours 6 O at 2.02–2.21 Å
Mg ×1; neighbours 4 O at 2.03–2.07 Å
Mg ×1; neighbours 6 O at 2.11–2.40 Å
Mg ×1; neighbours 6 O at 2.12–2.27 Å
Mg ×2; neighbours 5 O at 1.92–2.19 Å
Mg ×2; neighbours 5 O at 2.06–2.18 Å
O ×1; neighbours 5 Mg at 1.92–2.18 Å, 1 K at 2.44 Å
O ×1; neighbours 5 Mg at 1.92–2.18 Å, 1 K at 2.30 Å
O ×1; neighbours 5 Mg at 1.92–2.18 Å, 1 Na at 2.16 Å
O ×2; neighbours 6 Mg at 2.05–2.21 Å
O ×2; neighbours 6 Mg at 2.12–2.23 Å
O ×1; neighbours 4 Mg at 2.02–2.40 Å, 2 K at 2.19 Å
O ×1; neighbours 6 Mg at 2.07–2.27 Å
O ×1; neighbours 6 Mg at 2.09–2.17 Å
O ×1; neighbours 4 Mg at 2.03–2.24 Å, 2 Na at 2.18 Å
O ×2; neighbours 4 Mg at 1.91–2.20 Å, 1 K at 2.45 Å
O ×2; neighbours 5 Mg at 2.04–2.18 Å, 1 Na at 2.19 Å
Volume 319.4 Å³ per formula unit, formation energy -84.69 eV per formula unit

---

### Na3ScInP3O12
Space group P1 (No. 1), 80 atoms in the conventional cell
Cell: a = 8.894 Å, b = 8.930 Å, c = 12.695 Å, α = 90.03 °, β = 90.10 °, γ = 90.02 °
Na: neighbours 6 to 8 O at 2.32–3.01 Å
Sc: neighbours 6 O at 1.99–2.15 Å
In: neighbours 6 O at 2.04–2.19 Å
P: neighbours 4 O at 1.51–1.55 Å
O: neighbours 1 P at 1.51–1.55 Å, 0 to 1 In at 2.04–2.19 Å, 1 to 3 Na at 2.32–3.01 Å, 0 to 1 Sc at 1.99–2.15 Å
Volume 252.1 Å³ per formula unit, formation energy -54.62 eV per formula unit

---

### MgFe2S2O10
Space group P-1 (No. 2), 15 atoms in the conventional cell
Cell: a = 5.095 Å, b = 5.462 Å, c = 6.990 Å, α = 67.86 °, β = 71.29 °, γ = 89.09 °
Mg ×1; neighbours 6 O at 2.03–2.12 Å
Fe ×1; neighbours 6 O at 1.85–2.14 Å
Fe ×1; neighbours 6 O at 1.88–2.09 Å
S ×2; neighbours 4 O at 1.45–1.50 Å
O ×2; neighbours 1 S at 1.48 Å, 1 Mg at 2.12 Å, 1 Fe at 2.14 Å
O ×2; neighbours 1 S at 1.45 Å, 1 Fe at 2.08 Å
O ×2; neighbours 1 S at 1.50 Å, 1 Mg at 2.07 Å, 1 Fe at 2.10 Å
O ×2; neighbours 1 S at 1.45 Å, 1 Fe at 2.09 Å
O ×2; neighbours 2 Fe at 1.85–1.88 Å, 1 Mg at 2.03 Å
Volume 169.4 Å³ per formula unit, formation energy -26.91 eV per formula unit

---

### BiC3N9S3O9
Space group P2_1/c (No. 14), 100 atoms in the conventional cell
Cell: a = 6.426 Å, b = 20.256 Å, c = 12.387 Å, β = 103.85 °
Bi ×4; neighbours 8 O at 2.26–2.78 Å, 1 N at 2.87 Å
C ×4; neighbours 2 N at 1.16–1.35 Å
C ×4; neighbours 2 N at 1.17–1.32 Å
C ×4; neighbours 2 N at 1.16–1.34 Å
S ×4; neighbours 1 N at 1.69 Å, 1 S at 2.16 Å
S ×4; neighbours 2 N at 1.55–1.86 Å, 1 S at 2.16 Å
S ×4; neighbours 2 N at 1.70–1.79 Å
N ×4; neighbours 1 C at 1.35 Å, 2 S at 1.69 Å
N ×4; neighbours 1 C at 1.16 Å
N ×4; neighbours 1 C at 1.17 Å, 1 Bi at 2.87 Å
N ×4; neighbours 1 C at 1.32 Å, 1 S at 1.55 Å
N ×4; neighbours 1 C at 1.34 Å, 2 S at 1.79–1.86 Å
N ×4; neighbours 1 C at 1.16 Å
N ×4; neighbours 3 O at 1.23–1.30 Å
N ×4; neighbours 3 O at 1.20–1.30 Å
N ×4; neighbours 3 O at 1.22–1.29 Å
O ×4; neighbours 1 N at 1.24 Å, 1 Bi at 2.55 Å
O ×4; neighbours 1 N at 1.23 Å, 1 Bi at 2.76 Å
O ×4; neighbours 1 N at 1.30 Å, 1 Bi at 2.31 Å
O ×4; neighbours 1 N at 1.30 Å, 1 Bi at 2.26 Å
O ×4; neighbours 1 N at 1.27 Å, 1 Bi at 2.41 Å
O ×4; neighbours 1 N at 1.20 Å
O ×4; neighbours 1 N at 1.29 Å, 1 Bi at 2.29 Å
O ×4; neighbours 1 N at 1.25 Å, 1 Bi at 2.59 Å
O ×4; neighbours 1 N at 1.22 Å, 1 Bi at 2.78 Å
Volume 391.4 Å³ per formula unit, formation energy 4.14 eV per formula unit